# LiMoP2O8 polymorphs (calculated, from a machine-learned potential, ±8 kJ/mol)

1) P2_1/c, 152.4 Å³ per formula unit, relative energy 0.0 kJ/mol; a = 9.902 Å, b = 11.924 Å, c = 16.556 Å, β = 110.7 °
   Li: 4 O at 1.85–2.12 Å
   Mo: 6 O at 1.66–2.19 Å
   O: 0 to 2 P at 1.48–1.60 Å, 0 to 2 Li at 1.85–2.12 Å, 0 to 1 Mo at 1.66–2.19 Å
   P: 4 O at 1.48–1.60 Å

2) P2_1/c, 145.3 Å³ per formula unit, relative energy 111.6 kJ/mol; a = 4.839 Å, b = 16.998 Å, c = 8.080 Å, β = 119.0 °
   Li: 4 O at 1.80–2.14 Å
   Mo: 6 O at 1.87–2.04 Å
   P: 4 O at 1.46–1.60 Å
   O: 1 P at 1.46–1.60 Å, 0 to 1 Mo at 1.87–2.04 Å, 0 to 1 Li at 1.80–2.14 Å

3) P1, 143.7 Å³ per formula unit, relative energy 114.9 kJ/mol; a = 4.761 Å, b = 5.013 Å, c = 6.868 Å, α = 88.7 °, β = 81.6 °, γ = 62.6 °
   Li: 4 O at 1.85–2.20 Å
   Mo: 6 O at 1.83–2.07 Å
   P: 4 O at 1.47–1.62 Å
   O: 1 P at 1.47–1.62 Å, 0 to 1 Mo at 1.83–2.07 Å, 0 to 1 Li at 1.85–2.20 Å

4) C2/c, 139.7 Å³ per formula unit, relative energy 120.0 kJ/mol; a = 8.958 Å, b = 4.608 Å, c = 13.590 Å, β = 95.1 °
   Li: 4 O at 1.95–2.18 Å
   Mo: 6 O at 1.85–2.02 Å
   P: 4 O at 1.47–1.61 Å
   O: 1 P at 1.47–1.61 Å, 0 to 1 Mo at 1.85–2.02 Å, 0 to 1 Li at 1.95–2.18 Å

5) P2_1/c, 159.6 Å³ per formula unit, relative energy 40.1 kJ/mol; a = 4.851 Å, b = 12.814 Å, c = 10.953 Å, β = 110.4 °
   Li: 4 O at 1.86–2.25 Å
   Mo: 6 O at 1.65–2.20 Å
   P: 4 O at 1.48–1.63 Å
   O: 0 to 2 P at 1.48–1.63 Å, 0 to 1 Mo at 1.65–2.20 Å, 0 to 1 Li at 1.86–2.25 Å

6) P-1, 194.1 Å³ per formula unit, relative energy 139.7 kJ/mol; a = 4.888 Å, b = 4.904 Å, c = 9.307 Å, α = 91.8 °, β = 93.9 °, γ = 119.0 °
   Li: 2 O at 1.78 Å
   Mo: 6 O at 1.87–1.97 Å
   P: 4 O at 1.47–1.56 Å
   O: 1 P at 1.47–1.56 Å, 0 to 1 Mo at 1.87–1.97 Å, 0 to 1 Li at 1.78 Å

7) P2_1/c, 141.5 Å³ per formula unit, relative energy 116.1 kJ/mol; a = 4.976 Å, b = 8.282 Å, c = 7.911 Å, β = 119.8 °
   Li: 4 O at 1.81–2.13 Å
   Mo: 6 O at 1.86–2.01 Å
   P: 4 O at 1.46–1.59 Å
   O: 1 P at 1.46–1.59 Å, 0 to 1 Mo at 1.86–2.01 Å, 0 to 1 Li at 1.81–2.13 Å

8) P2_12_12_1, 147.6 Å³ per formula unit, relative energy 14.8 kJ/mol; a = 5.129 Å, b = 10.315 Å, c = 11.162 Å
   Li: 3 O at 1.85–2.01 Å
   Mo: 6 O at 1.66–2.12 Å
   P: 4 O at 1.49–1.60 Å
   O: 0 to 2 P at 1.49–1.60 Å, 0 to 1 Mo at 1.66–2.12 Å, 0 to 2 Li at 1.85–2.01 Å

* * *

# LiMoP4O12 polymorphs (±12 kJ/mol)

a) C2/c, 225.6 Å³ per formula unit, relative energy 55.4 kJ/mol; a = 15.471 Å, b = 7.297 Å, c = 9.553 Å, β = 123.2 °
   Li: 6 O at 1.85–2.49 Å
   Mo: 6 O at 2.10–2.11 Å
   P: 4 O at 1.46–1.60 Å
   O: 1 to 2 P at 1.46–1.60 Å, 0 to 1 Li at 1.85–2.49 Å, 0 to 1 Mo at 2.10–2.11 Å

b) P2_1/c, 232.3 Å³ per formula unit, relative energy 56.0 kJ/mol; a = 7.690 Å, b = 12.773 Å, c = 12.119 Å, β = 128.7 °
   Li: 5 O at 1.94–2.40 Å
   Mo: 6 O at 2.05–2.15 Å
   P: 4 O at 1.46–1.60 Å
   O: 1 to 2 P at 1.46–1.60 Å, 0 to 1 Li at 1.94–2.40 Å, 0 to 1 Mo at 2.05–2.15 Å

c) Pbcn, 245.7 Å³ per formula unit, relative energy 16.6 kJ/mol; a = 12.789 Å, b = 8.181 Å, c = 9.393 Å
   Li: 4 O at 1.89–2.08 Å
   Mo: 6 O at 2.09 Å
   P: 4 O at 1.46–1.60 Å
   O: 1 to 2 P at 1.46–1.60 Å, 0 to 1 Mo at 2.09 Å, 0 to 1 Li at 1.89–2.08 Å

d) C2/c, 212.0 Å³ per formula unit, relative energy 0.0 kJ/mol; a = 11.950 Å, b = 8.312 Å, c = 9.833 Å, β = 119.8 °
   Li: 6 O at 1.95–2.18 Å
   Mo: 6 O at 2.08–2.12 Å
   P: 4 O at 1.45–1.60 Å
   O: 1 to 2 P at 1.45–1.60 Å, 0 to 1 Li at 1.95–2.18 Å, 0 to 1 Mo at 2.08–2.12 Å

* * *

# LiN polymorphs (±1.3 kJ/mol)

A) Immm, 17.2 Å³ per formula unit, relative energy 0.0 kJ/mol
   Li: 6 N at 2.14–2.24 Å
   Li: 8 N at 2.10 Å
   Li: 4 N at 1.99 Å
   N: 1 N at 1.26 Å, 6 Li at 1.99–2.24 Å

B) P4/mmm, 14.3 Å³ per formula unit, relative energy 189.3 kJ/mol
   Li: 8 N at 2.16 Å
   N: 8 Li at 2.16 Å

* * *

# LiNO3 polymorphs (±3 kJ/mol)

A) Cm, 51.9 Å³ per formula unit, relative energy 266.8 kJ/mol; a = 7.834 Å, b = 5.972 Å, c = 5.839 Å, β = 130.6 °
   Li (0.620, 0.000, 0.993): 6 O at 2.03–2.34 Å
   Li (0.668, 0.500, 0.092): 4 O at 1.97 Å
   N (0.277, 0.500, 0.636): 1 O at 1.14 Å
   N (0.115, 0.000, 0.641): 1 O at 1.14 Å
   O (0.453, 0.263, 0.988): 1 O at 1.35 Å, 2 Li at 1.97–2.03 Å
   O (0.112, 0.500, 0.590): 1 N at 1.14 Å, 1 Li at 2.31 Å
   O (0.284, 0.237, 0.992): 1 O at 1.35 Å, 2 Li at 1.97–2.03 Å
   O (0.232, 0.000, 0.588): 1 N at 1.14 Å, 1 Li at 2.34 Å

B) P1, 55.8 Å³ per formula unit, relative energy 227.7 kJ/mol; a = 3.259 Å, b = 3.262 Å, c = 5.892 Å, α = 94.3 °, β = 102.2 °, γ = 112.2 °
   Li (0.811, 0.983, 0.097): 5 O at 1.95–2.24 Å
   N (0.109, 0.113, 0.628): 2 O at 1.20–1.36 Å
   O (0.481, 0.393, 0.802): 1 N at 1.36 Å, 1 O at 1.44 Å, 1 Li at 2.24 Å
   O (0.175, 0.196, 0.441): 1 N at 1.20 Å, 1 Li at 2.04 Å
   O (0.423, 0.314, 0.032): 1 O at 1.44 Å, 3 Li at 1.95–2.02 Å

C) R-3c, 46.3 Å³ per formula unit, relative energy 0.0 kJ/mol; a = 4.643 Å, c = 14.871 Å
   Li (0.667, 0.333, 0.333): 6 O at 2.12 Å
   N (0.000, 0.000, 0.250): 3 O at 1.25 Å
   O (0.269, 0.000, 0.250): 1 N at 1.25 Å, 2 Li at 2.12 Å